Relaxed crystal structures (calculated, machine-learned potential, ±5 kJ/mol per atom)

### InH36C12S6I3O6
Space group R-3 (No. 148), 192 atoms in the conventional cell
Cell: a = 11.259 Å, c = 20.587 Å
In ×3; neighbours 6 O at 2.14 Å
H ×18; neighbours 1 C at 1.09 Å
H ×18; neighbours 1 C at 1.09 Å
H ×18; neighbours 1 C at 1.09 Å
H ×18; neighbours 1 C at 1.09 Å
H ×18; neighbours 1 C at 1.09 Å
H ×18; neighbours 1 C at 1.09 Å
C ×18; neighbours 3 H at 1.09 Å, 1 S at 1.77 Å
C ×18; neighbours 3 H at 1.09 Å, 1 S at 1.77 Å
S ×18; neighbours 1 O at 1.55 Å, 2 C at 1.77 Å
I ×3
I ×6
O ×18; neighbours 1 S at 1.55 Å, 1 In at 2.14 Å
Volume 753.3 Å³ per formula unit, formation energy −2125 kJ/mol

### InH12C4Se2I3
Space group P2_1/c (No. 14), 88 atoms in the conventional cell
Cell: a = 7.702 Å, b = 7.975 Å, c = 23.622 Å, β = 93.02 °
In ×4; neighbours 3 I at 2.74 Å, 2 Se at 2.77 Å
H ×4; neighbours 1 C at 1.09 Å
H ×4; neighbours 1 C at 1.09 Å
H ×4; neighbours 1 C at 1.09 Å
H ×4; neighbours 1 C at 1.09 Å
H ×4; neighbours 1 C at 1.09 Å
H ×4; neighbours 1 C at 1.09 Å
H ×4; neighbours 1 C at 1.09 Å
H ×4; neighbours 1 C at 1.09 Å
H ×4; neighbours 1 C at 1.09 Å
H ×4; neighbours 1 C at 1.09 Å
H ×4; neighbours 1 C at 1.09 Å
H ×4; neighbours 1 C at 1.09 Å
C ×4; neighbours 3 H at 1.09 Å, 1 Se at 1.94 Å
C ×4; neighbours 3 H at 1.09 Å, 1 Se at 1.94 Å
C ×4; neighbours 3 H at 1.09 Å, 1 Se at 1.94 Å
C ×4; neighbours 3 H at 1.09 Å, 1 Se at 1.94 Å
Se ×4; neighbours 2 C at 1.94 Å, 1 In at 2.77 Å
Se ×4; neighbours 2 C at 1.94 Å, 1 In at 2.78 Å
I ×4; neighbours 1 In at 2.74 Å
I ×4; neighbours 1 In at 2.75 Å
I ×4; neighbours 1 In at 2.76 Å
Volume 362.3 Å³ per formula unit, formation energy −513 kJ/mol

### C2H8I3N
Space group Pccn (No. 56), 56 atoms in the conventional cell
Cell: a = 6.375 Å, b = 9.710 Å, c = 14.168 Å
H ×8; neighbours 1 C at 1.09 Å
H ×8; neighbours 1 C at 1.09 Å
H ×8; neighbours 1 N at 1.03 Å
H ×8; neighbours 1 C at 1.09 Å
C ×8; neighbours 3 H at 1.09 Å, 1 N at 1.48 Å
I ×8; neighbours 1 I at 2.91 Å
I ×4; neighbours 2 I at 2.91 Å
N ×4; neighbours 2 H at 1.03 Å, 2 C at 1.48 Å
Volume 219.3 Å³ per formula unit, formation energy −326 kJ/mol

### C2H8IN
Space group C2/m (No. 12), 48 atoms in the conventional cell
Cell: a = 10.701 Å, b = 9.823 Å, c = 5.425 Å, β = 109.04 °
H ×8; neighbours 1 N at 1.03 Å
H ×8; neighbours 1 C at 1.09 Å
H ×8; neighbours 1 C at 1.09 Å
H ×8; neighbours 1 C at 1.09 Å
C ×8; neighbours 3 H at 1.09 Å, 1 N at 1.48 Å
I ×4
N ×4; neighbours 2 H at 1.03 Å, 2 C at 1.48 Å
Volume 134.8 Å³ per formula unit, formation energy −310 kJ/mol

### CH6IN
Space group Pbcm (No. 57), 36 atoms in the conventional cell
Cell: a = 8.817 Å, b = 7.159 Å, c = 7.076 Å
H ×4; neighbours 1 N at 1.03 Å
H ×8; neighbours 1 N at 1.03 Å
H ×4; neighbours 1 C at 1.09 Å
H ×8; neighbours 1 C at 1.09 Å
C ×4; neighbours 3 H at 1.09 Å, 1 N at 1.48 Å
I ×4
N ×4; neighbours 3 H at 1.03 Å, 1 C at 1.48 Å
Volume 111.7 Å³ per formula unit, formation energy −286 kJ/mol

### C3H10IN
Space group P2_1/m (No. 11), 30 atoms in the conventional cell
Cell: a = 5.468 Å, b = 8.147 Å, c = 7.024 Å, β = 103.53 °
H ×4; neighbours 1 C at 1.09 Å
H ×4; neighbours 1 C at 1.09 Å
H ×4; neighbours 1 C at 1.09 Å
H ×2; neighbours 1 C at 1.09 Å
H ×2; neighbours 1 N at 1.04 Å
H ×4; neighbours 1 C at 1.09 Å
C ×4; neighbours 3 H at 1.09 Å, 1 N at 1.48 Å
C ×2; neighbours 3 H at 1.09 Å, 1 N at 1.48 Å
I ×2
N ×2; neighbours 1 H at 1.04 Å, 3 C at 1.48 Å
Volume 152.1 Å³ per formula unit, formation energy −341 kJ/mol

### CH6IN
Space group P2_1/m (No. 11), 18 atoms in the conventional cell
Cell: a = 5.062 Å, b = 5.047 Å, c = 8.825 Å, β = 93.25 °
H ×2; neighbours 1 N at 1.02 Å
H ×4; neighbours 1 N at 1.03 Å
H ×4; neighbours 1 C at 1.09 Å
H ×2; neighbours 1 C at 1.08 Å
C ×2; neighbours 3 H at 1.08 Å, 1 N at 1.48 Å
I ×2
N ×2; neighbours 3 H at 1.02 Å, 1 C at 1.48 Å
Volume 112.5 Å³ per formula unit, formation energy −285 kJ/mol

### C4H12INO3
Space group Pnma (No. 62), 84 atoms in the conventional cell
Cell: a = 13.233 Å, b = 6.990 Å, c = 8.388 Å
H ×8; neighbours 1 C at 1.09 Å
H ×4; neighbours 1 C at 1.09 Å
H ×8; neighbours 1 C at 1.09 Å
H ×8; neighbours 1 C at 1.09 Å
H ×8; neighbours 1 C at 1.09 Å
H ×8; neighbours 1 C at 1.09 Å
H ×4; neighbours 1 C at 1.09 Å
C ×4; neighbours 3 H at 1.09 Å, 1 N at 1.49 Å
C ×4; neighbours 3 H at 1.09 Å, 1 N at 1.49 Å
C ×8; neighbours 3 H at 1.09 Å, 1 N at 1.49 Å
I ×4; neighbours 3 O at 1.80 Å
N ×4; neighbours 4 C at 1.49 Å
O ×8; neighbours 1 I at 1.81 Å
O ×4; neighbours 1 I at 1.80 Å
Volume 194.0 Å³ per formula unit, formation energy −492 kJ/mol